## Polymorphs of KLaW2O8 (computed, machine-learned potential, ±1.9 kcal/mol)

A) C2/m, 169.9 Å³ per formula unit, energy above the lowest 0.0 kcal/mol
   K: 8 O at 2.57–2.98 Å
   La: 8 O at 2.47–2.56 Å
   W: 6 O at 1.77–2.19 Å
   O: 1 to 3 W at 1.77–2.19 Å, 0 to 2 La at 2.47–2.56 Å, 1 K at 2.57–2.98 Å
B) I-4, 175.1 Å³ per formula unit, energy above the lowest 8.4 kcal/mol
   K: 8 O at 2.64–2.68 Å
   La: 8 O at 2.51–2.55 Å
   W: 4 O at 1.78 Å
   O: 1 W at 1.78 Å, 1 La at 2.51–2.55 Å, 1 K at 2.64–2.68 Å

* * *

## Crystal structure (±0.03 eV/atom)

KSrLaWO6
Space group P4_2 (No. 77), 40 atoms in the conventional cell
Cell: a = 8.446 Å, c = 8.381 Å
K ×2 at 0.0000 0.0000 0.5138; neighbours 12 O at 2.68–3.45 Å
K ×2 at 0.5000 0.5000 0.4922; neighbours 12 O at 2.74–3.45 Å
Sr ×2 at 0.5000 0.0000 0.9413; neighbours 8 O at 2.46–2.87 Å
Sr ×2 at 0.0000 0.5000 0.0033; neighbours 8 O at 2.58–2.86 Å
La ×4 at 0.7564 0.2557 0.7420; neighbours 6 O at 2.30–2.49 Å
W ×4 at 0.2521 0.7518 0.2487; neighbours 6 O at 1.88–1.98 Å
O ×4 at 0.0223 0.7252 0.2105; neighbours 1 W at 1.98 Å, 1 La at 2.38 Å, 2 Sr at 2.58–2.72 Å, 2 K at 2.85–3.45 Å
O ×4 at 0.9691 0.7690 0.7976; neighbours 1 W at 1.89 Å, 1 La at 2.37 Å, 2 K at 2.68–3.09 Å, 1 Sr at 2.86 Å
O ×4 at 0.2547 0.5235 0.2159; neighbours 1 W at 1.95 Å, 1 La at 2.37 Å, 2 Sr at 2.80–2.87 Å, 2 K at 2.80–3.11 Å
O ×4 at 0.2357 0.4697 0.8049; neighbours 1 W at 1.90 Å, 1 La at 2.38 Å, 1 Sr at 2.61 Å, 2 K at 2.74–3.45 Å
O ×4 at 0.2911 0.7911 0.0313; neighbours 1 W at 1.88 Å, 1 La at 2.49 Å, 1 Sr at 2.61 Å, 2 K at 3.03 Å
O ×4 at 0.7045 0.7956 0.9738; neighbours 1 W at 1.97 Å, 1 La at 2.30 Å, 1 Sr at 2.46 Å, 2 K at 3.04 Å
Volume 149.5 Å³ per formula unit, formation energy -2.878 eV/atom